# Relaxed crystal structures (computed, from a machine-learned potential, ±0.03 eV per atom)

### MgXe4As2F20
Space group P2_12_12_1 (No. 19), 108 atoms in the conventional cell
Cell: a = 8.663 Å, b = 14.395 Å, c = 15.157 Å
Mg ×4 at 0.6465 0.9814 0.6270; neighbours 6 F at 1.95–1.99 Å
As ×4 at 0.5023 0.4618 0.4838; neighbours 6 F at 1.71–1.78 Å
As ×4 at 0.8184 0.2329 0.2501; neighbours 6 F at 1.70–1.79 Å
Xe ×4 at 0.9984 0.3372 0.5188; neighbours 2 F at 1.94–2.09 Å
Xe ×4 at 0.7893 0.1601 0.7805; neighbours 2 F at 1.95–2.07 Å
Xe ×4 at 0.9064 0.6784 0.4916; neighbours 2 F at 1.95–2.08 Å
Xe ×4 at 0.7398 0.4873 0.7340; neighbours 2 F at 1.95–2.07 Å
F ×4 at 0.4827 0.3183 0.7104; neighbours 1 As at 1.71 Å
F ×4 at 0.5244 0.0277 0.9235; neighbours 1 As at 1.71 Å
F ×4 at 0.4298 0.1988 0.8182; neighbours 1 As at 1.72 Å
F ×4 at 0.5963 0.4934 0.1474; neighbours 1 Xe at 1.95 Å
F ×4 at 0.2592 0.5272 0.7643; neighbours 1 Mg at 1.95 Å, 1 Xe at 2.07 Å
F ×4 at 0.8288 0.2849 0.8254; neighbours 1 Xe at 1.95 Å
F ×4 at 0.6290 0.8822 0.9789; neighbours 1 As at 1.71 Å
F ×4 at 0.1114 0.7931 0.8776; neighbours 1 Xe at 1.94 Å
F ×4 at 0.1834 0.6488 0.3366; neighbours 1 As at 1.79 Å, 1 Mg at 1.98 Å
F ×4 at 0.5203 0.4004 0.3873; neighbours 1 As at 1.72 Å
F ×4 at 0.1570 0.2179 0.7969; neighbours 1 As at 1.72 Å
F ×4 at 0.7306 0.2145 0.9950; neighbours 1 Xe at 1.95 Å
F ×4 at 0.5538 0.9354 0.5148; neighbours 1 Mg at 1.99 Å, 1 Xe at 2.08 Å
F ×4 at 0.4326 0.9702 0.6724; neighbours 1 Mg at 1.98 Å, 1 Xe at 2.07 Å
F ×4 at 0.8217 0.3150 0.3314; neighbours 1 As at 1.71 Å
F ×4 at 0.8880 0.8888 0.0928; neighbours 1 Mg at 1.96 Å, 1 Xe at 2.09 Å
F ×4 at 0.7949 0.8397 0.8104; neighbours 1 As at 1.70 Å
F ×4 at 0.3735 0.0442 0.0572; neighbours 1 As at 1.72 Å
F ×4 at 0.1516 0.4755 0.9336; neighbours 1 As at 1.78 Å, 1 Mg at 1.98 Å
F ×4 at 0.3483 0.9023 0.9684; neighbours 1 As at 1.71 Å
Volume 472.6 Å³ per formula unit, formation energy −45.61 eV per formula unit

### Mg2MnMo3S8
Space group R3m (No. 160), 42 atoms in the conventional cell
Cell: a = 6.828 Å, c = 18.989 Å
Mg ×3 at 0.6667 0.3333 0.1923; neighbours 4 S at 2.39–2.47 Å
Mg ×3 at 0.6667 0.3333 0.3577; neighbours 6 S at 2.47–2.57 Å
Mn ×3 at 0.3333 0.6667 0.1890; neighbours 6 S at 2.51–2.59 Å
Mo ×9 at 0.7336 0.8668 0.3403; neighbours 6 S at 2.35–2.62 Å, 2 Mo at 2.73 Å
S ×9 at 0.9995 0.4997 0.2706; neighbours 2 Mg at 2.47–2.57 Å, 1 Mn at 2.51 Å, 2 Mo at 2.57 Å
S ×9 at 0.8437 0.6874 0.4272; neighbours 2 Mo at 2.39 Å, 1 Mg at 2.47 Å, 1 Mn at 2.59 Å
S ×3 at 0.0000 0.0000 0.2486; neighbours 3 Mo at 2.35 Å
S ×3 at 0.3333 0.6667 0.3997; neighbours 1 Mg at 2.39 Å, 3 Mo at 2.62 Å
Volume 255.6 Å³ per formula unit, formation energy −14.86 eV per formula unit

### Ag3RuO4
Space group P4_122 (No. 91), 32 atoms in the conventional cell
Cell: a = 7.008 Å, c = 8.525 Å
Ag ×4 at 0.2591 0.0000 0.2500; neighbours 2 O at 2.14 Å
Ag ×4 at 0.0000 0.1970 0.0000; neighbours 4 O at 2.27–2.46 Å
Ag ×4 at 0.5000 0.7946 0.0000; neighbours 6 O at 2.42–2.56 Å
Ru ×4 at 0.5000 0.2816 0.0000; neighbours 6 O at 1.91–2.00 Å
O ×8 at 0.6960 0.4875 0.0215; neighbours 2 Ru at 1.96–2.00 Å, 2 Ag at 2.42–2.56 Å
O ×8 at 0.3057 0.0903 0.0136; neighbours 1 Ru at 1.91 Å, 4 Ag at 2.14–2.48 Å
Volume 104.7 Å³ per formula unit, formation energy −3.47 eV per formula unit

### Li9Co5Mn2O16
Space group Pm (No. 6), 32 atoms in the conventional cell
Cell: a = 7.954 Å, b = 2.818 Å, c = 11.563 Å, β = 90.93 °
Li ×1 at 0.7371 0.5000 0.1164; neighbours 6 O at 1.99–2.18 Å
Li ×1 at 0.2542 0.5000 0.3832; neighbours 6 O at 2.02–2.18 Å
Li ×1 at 0.7240 0.5000 0.6454; neighbours 6 O at 1.93–2.33 Å
Li ×1 at 0.4983 0.0000 0.9821; neighbours 6 O at 1.86–2.31 Å
Li ×1 at 0.0070 0.0000 0.2529; neighbours 6 O at 2.03–2.12 Å
Li ×1 at 0.4918 0.0000 0.5138; neighbours 6 O at 1.89–2.25 Å
Li ×1 at 0.2800 0.5000 0.8539; neighbours 6 O at 1.90–2.36 Å
Li ×1 at 0.9994 0.0000 0.7409; neighbours 6 O at 1.94–2.23 Å
Li ×1 at 0.5006 0.0000 0.7548; neighbours 6 O at 2.01–2.08 Å
Mn ×1 at 0.0039 0.0000 0.9995; neighbours 6 O at 1.88–1.95 Å, 2 Mn at 2.82 Å
Mn ×1 at 0.7476 0.5000 0.3755; neighbours 6 O at 1.90–1.94 Å, 2 Mn at 2.82 Å
Co ×1 at 0.4991 0.0000 0.2503; neighbours 6 O at 1.90–1.94 Å
Co ×1 at 0.9981 0.0000 0.4997; neighbours 6 O at 1.88–1.96 Å
Co ×1 at 0.7479 0.5000 0.8743; neighbours 6 O at 1.84–2.03 Å
Co ×1 at 0.2529 0.5000 0.1269; neighbours 6 O at 1.89–1.94 Å
Co ×1 at 0.2528 0.5000 0.6245; neighbours 6 O at 1.83–1.98 Å
O ×1 at 0.0094 0.5000 0.1156; neighbours 1 Co at 1.94 Å, 2 Mn at 1.95 Å, 3 Li at 2.12–2.17 Å
O ×1 at 0.5094 0.5000 0.3632; neighbours 1 Mn at 1.90 Å, 2 Co at 1.92 Å, 3 Li at 2.05–2.25 Å
O ×1 at 0.0047 0.5000 0.6085; neighbours 3 Co at 1.89–1.98 Å, 3 Li at 2.08–2.28 Å
O ×1 at 0.7677 0.0000 0.9946; neighbours 1 Mn at 1.88 Å, 2 Co at 1.98 Å, 3 Li at 2.01–2.14 Å
O ×1 at 0.2608 0.0000 0.2395; neighbours 3 Co at 1.90–1.92 Å, 3 Li at 2.03–2.18 Å
O ×1 at 0.7538 0.0000 0.4868; neighbours 2 Mn at 1.91 Å, 1 Co at 1.95 Å, 3 Li at 2.11–2.33 Å
O ×1 at 0.5164 0.5000 0.8784; neighbours 1 Co at 1.84 Å, 5 Li at 1.86–2.01 Å
O ×1 at 0.2435 0.0000 0.7337; neighbours 2 Co at 1.89 Å, 4 Li at 1.94–2.06 Å
O ×1 at 0.4897 0.5000 0.1407; neighbours 3 Co at 1.89 Å, 3 Li at 1.99–2.31 Å
O ×1 at 0.9871 0.5000 0.3825; neighbours 1 Mn at 1.91 Å, 2 Co at 1.96 Å, 3 Li at 2.06–2.12 Å
O ×1 at 0.4826 0.5000 0.6224; neighbours 1 Co at 1.83 Å, 5 Li at 1.89–2.08 Å
O ×1 at 0.2430 0.0000 0.0154; neighbours 1 Mn at 1.91 Å, 2 Co at 1.91 Å, 3 Li at 2.07–2.36 Å
O ×1 at 0.7428 0.0000 0.2599; neighbours 1 Co at 1.94 Å, 2 Mn at 1.94 Å, 3 Li at 2.10–2.18 Å
O ×1 at 0.2346 0.0000 0.5077; neighbours 3 Co at 1.88–1.96 Å, 3 Li at 2.02–2.05 Å
O ×1 at 0.0030 0.5000 0.8909; neighbours 2 Mn at 1.89 Å, 1 Co at 2.03 Å, 3 Li at 2.23–2.25 Å
O ×1 at 0.7569 0.0000 0.7662; neighbours 2 Co at 1.89 Å, 4 Li at 1.96–2.04 Å
Volume 259.1 Å³ per formula unit, formation energy −59.10 eV per formula unit